## Crystal structure (calculated, from a machine-learned potential, ±5 kJ/mol per atom)

### Pr3Cu4Sn4
Space group Immm (No. 71), 22 atoms in the conventional cell
Cell: a = 4.539 Å, b = 6.970 Å, c = 14.892 Å
Pr ×2 at 0.0000 0.5000 0.5000; neighbours 6 Sn at 3.09–3.22 Å, 8 Cu at 3.61 Å, 6 Pr at 4.01–4.54 Å
Pr ×4 at 0.5000 0.5000 0.1332; neighbours 8 Sn at 3.19–3.70 Å, 6 Cu at 3.20–3.23 Å, 5 Pr at 3.97–4.54 Å
Cu ×8 at 0.0000 0.8161 0.1679; neighbours 1 Cu at 2.56 Å, 4 Sn at 2.63–2.80 Å, 5 Pr at 3.20–3.61 Å
Sn ×4 at 0.0000 0.6992 0.0000; neighbours 2 Cu at 2.63 Å, 1 Sn at 2.78 Å, 6 Pr at 3.09–3.32 Å
Sn ×4 at 0.5000 0.0000 0.2162; neighbours 6 Cu at 2.70–2.80 Å, 5 Pr at 3.19–3.70 Å
Volume 235.6 Å³ per formula unit, formation energy -716 kJ/mol